# Na5Zr4Si3P3O24 polymorphs (computed, ±7 meV/atom)

a) P1, 523.5 Å³ per formula unit, energy above the lowest 0 meV/atom; a = 9.005 Å, b = 9.013 Å, c = 22.338 Å, α = 89.9 °, β = 89.9 °, γ = 60.0 °
   Na: 6 to 8 O at 2.34–3.03 Å
   Zr: 6 O at 1.96–2.22 Å
   Si: 4 O at 1.60–1.64 Å
   P: 4 O at 1.51–1.55 Å
   O: 0 to 1 P at 1.51–1.55 Å, 1 Zr at 1.96–2.22 Å, 0 to 3 Na at 2.34–3.03 Å, 0 to 1 Si at 1.60–1.64 Å
b) R32, 523.2 Å³ per formula unit, energy above the lowest 5 meV/atom; a = 8.996 Å, c = 22.392 Å
   Na: 6 to 8 O at 2.44–2.79 Å
   Zr: 6 O at 2.01–2.16 Å
   Si: 4 O at 1.61 Å
   P: 4 O at 1.52–1.54 Å
   O: 0 to 1 P at 1.52–1.54 Å, 1 Zr at 2.01–2.16 Å, 1 to 3 Na at 2.44–2.79 Å, 0 to 1 Si at 1.61 Å

* * *

# Na6Al3NbSi2P4O24 polymorphs (±30 kJ/mol)

1) P1, 456.4 Å³ per formula unit, relative energy 0.0 kJ/mol
   Na: 6 to 9 O at 2.23–3.05 Å
   Nb: 6 O at 1.84–2.12 Å
   Al: 6 O at 1.77–2.15 Å
   Si: 4 O at 1.56–1.72 Å
   P: 4 O at 1.50–1.58 Å
   O: 0 to 1 Si at 1.56–1.72 Å, 0 to 1 Al at 1.77–2.15 Å, 0 to 3 Na at 2.23–3.05 Å, 0 to 1 P at 1.50–1.58 Å, 0 to 1 Nb at 1.84–2.12 Å

2) P1, 455.2 Å³ per formula unit, relative energy 3.6 kJ/mol
   Na: 6 to 8 O at 2.26–3.00 Å
   Nb: 6 O at 1.86–2.05 Å
   Al: 6 O at 1.83–2.07 Å
   Si: 4 O at 1.59–1.70 Å
   P: 4 O at 1.51–1.59 Å
   O: 0 to 1 P at 1.51–1.59 Å, 0 to 1 Al at 1.83–2.07 Å, 1 to 3 Na at 2.26–3.00 Å, 0 to 1 Si at 1.59–1.70 Å, 0 to 1 Nb at 1.86–2.05 Å

* * *

# Na6Al3TaSi2P4O24 polymorphs (±6 kcal/mol)

1) P1, 455.2 Å³ per formula unit, energy above the lowest 1.4 kcal/mol
   Na: 6 to 8 O at 2.25–2.99 Å
   Ta: 6 O at 1.87–2.05 Å
   Al: 6 O at 1.83–2.06 Å
   Si: 4 O at 1.59–1.69 Å
   P: 4 O at 1.50–1.59 Å
   O: 0 to 1 P at 1.50–1.59 Å, 0 to 1 Al at 1.83–2.06 Å, 1 to 3 Na at 2.25–2.99 Å, 0 to 1 Si at 1.59–1.69 Å, 0 to 1 Ta at 1.87–2.05 Å

2) P1, 456.6 Å³ per formula unit, energy above the lowest 0.0 kcal/mol
   Na: 6 to 9 O at 2.24–3.03 Å
   Ta: 6 O at 1.85–2.11 Å
   Al: 6 O at 1.77–2.17 Å
   Si: 4 O at 1.57–1.71 Å
   P: 4 O at 1.50–1.58 Å
   O: 0 to 1 Si at 1.57–1.71 Å, 0 to 1 Al at 1.77–2.17 Å, 0 to 3 Na at 2.24–3.03 Å, 0 to 1 P at 1.50–1.58 Å, 0 to 1 Ta at 1.85–2.11 Å

* * *

# Na6AlTa3Si6O24 polymorphs

A) P1, 493.4 Å³ per formula unit, energy above the lowest 0.0 kcal/mol; a = 8.855 Å, b = 8.857 Å, c = 21.790 Å, α = 89.9 °, β = 89.9 °, γ = 60.0 °
   Na: 6 to 8 O at 2.32–3.04 Å
   Ta: 6 O at 1.88–2.06 Å
   Al: 6 O at 1.85–2.01 Å
   Si: 4 O at 1.58–1.66 Å
   O: 1 Si at 1.58–1.66 Å, 0 to 1 Al at 1.85–2.01 Å, 0 to 3 Na at 2.32–3.04 Å, 0 to 1 Ta at 1.88–2.06 Å

B) P1, 492.7 Å³ per formula unit, energy above the lowest 1.7 kcal/mol; a = 8.833 Å, b = 8.843 Å, c = 8.866 Å, α = 119.5 °, β = 90.5 °, γ = 119.8 °
   Na: 6 to 8 O at 2.28–2.92 Å
   Ta: 6 O at 1.88–2.05 Å
   Al: 6 O at 1.84–2.02 Å
   Si: 4 O at 1.58–1.65 Å
   O: 1 Si at 1.58–1.65 Å, 0 to 1 Ta at 1.88–2.05 Å, 0 to 3 Na at 2.28–2.92 Å, 0 to 1 Al at 1.84–2.02 Å

* * *

# Na6CaHf3Si2P4O24 polymorphs

A) P1, 524.0 Å³ per formula unit, energy above the lowest 1.9 kcal/mol; a = 8.988 Å, b = 9.014 Å, c = 9.031 Å, α = 60.3 °, β = 60.3 °, γ = 61.1 °
   Na: 6 to 8 O at 2.27–2.98 Å
   Ca: 6 O at 2.22–2.44 Å
   Hf: 6 O at 1.94–2.17 Å
   Si: 4 O at 1.58–1.66 Å
   P: 4 O at 1.50–1.56 Å
   O: 0 to 1 Si at 1.58–1.66 Å, 0 to 1 Hf at 1.94–2.17 Å, 0 to 3 Na at 2.27–2.98 Å, 0 to 1 P at 1.50–1.56 Å, 0 to 1 Ca at 2.22–2.44 Å

B) P1, 529.2 Å³ per formula unit, energy above the lowest 0.0 kcal/mol; a = 9.022 Å, b = 9.041 Å, c = 22.451 Å, α = 90.0 °, β = 90.5 °, γ = 119.9 °
   Na: 5 to 8 O at 2.25–3.04 Å
   Ca: 6 O at 2.19–2.48 Å
   Hf: 6 O at 1.97–2.24 Å
   Si: 4 O at 1.57–1.66 Å
   P: 4 O at 1.49–1.57 Å
   O: 0 to 1 P at 1.49–1.57 Å, 0 to 1 Ca at 2.19–2.48 Å, 0 to 3 Na at 2.25–3.04 Å, 0 to 1 Hf at 1.97–2.24 Å, 0 to 1 Si at 1.57–1.66 Å

* * *

# Na6CaTi3Si2P4O24 polymorphs (±7 meV/atom)

A) P1, 487.7 Å³ per formula unit, energy above the lowest 0 meV/atom; a = 8.784 Å, b = 8.797 Å, c = 8.832 Å, α = 60.2 °, β = 60.4 °, γ = 60.8 °
   Na: 6 to 8 O at 2.23–3.01 Å
   Ca: 6 O at 2.20–2.45 Å
   Ti: 6 O at 1.78–2.12 Å
   Si: 4 O at 1.57–1.68 Å
   P: 4 O at 1.50–1.57 Å
   O: 0 to 1 Si at 1.57–1.68 Å, 0 to 1 Ti at 1.78–2.12 Å, 0 to 3 Na at 2.23–3.01 Å, 0 to 1 P at 1.50–1.57 Å, 0 to 1 Ca at 2.20–2.45 Å
B) P1, 486.0 Å³ per formula unit, energy above the lowest 3 meV/atom; a = 8.817 Å, b = 8.826 Å, c = 21.607 Å, α = 89.3 °, β = 89.6 °, γ = 60.1 °
   Na: 6 to 8 O at 2.23–3.04 Å
   Ca: 6 O at 2.14–2.40 Å
   Ti: 6 O at 1.80–2.19 Å
   Si: 4 O at 1.56–1.69 Å
   P: 4 O at 1.49–1.60 Å
   O: 0 to 1 P at 1.49–1.60 Å, 0 to 1 Ca at 2.14–2.40 Å, 0 to 3 Na at 2.23–3.04 Å, 0 to 1 Ti at 1.80–2.19 Å, 0 to 1 Si at 1.56–1.69 Å